Lowest-energy products of mixtures of solids, 0 K (computed, machine-learned potential)

BeI2 + YI3: no products of lower energy found
SiTe2 + 2 Sr = Si + 2 SrTe   -788 ± 18 kJ/mol
9 PdTe2 + 9 Pu = Pd9Te4 + 4 Pu2Te3 + PuTe2   -2672 ± 130 kJ/mol
PmN + LaN: no products of lower energy found
Cr2Se3 + CdSe = CdCr2Se4   -12 ± 20 kJ/mol
SrF2 + Ru: no products of lower energy found